Relaxed crystal structures (calculated, ±0.05 eV per atom)

SrTcO3
Space group Pm-3m (No. 221), 5 atoms in the conventional cell
Cell: a = 3.943 Å
Sr ×1 at 0.0000 0.0000 0.0000; neighbours 12 O at 2.79 Å
Tc ×1 at 0.5000 0.5000 0.5000; neighbours 6 O at 1.97 Å
O ×3 at 0.5000 0.0000 0.5000; neighbours 2 Tc at 1.97 Å, 4 Sr at 2.79 Å
Volume 61.3 Å³ per formula unit, formation energy -11.61 eV per formula unit
Same arrangement of atoms: KZnF3, RbPdCl3, LaPtO3, NaTeO3

Sr2NiClO3
Space group P4mm (No. 99), 28 atoms in the conventional cell
Cell: a = 5.420 Å, c = 14.310 Å
Sr ×2 at 0.0000 0.5000 0.9036; neighbours 9 O at 2.43–2.73 Å
Sr ×1 at 0.5000 0.5000 0.0953; neighbours 9 O at 2.40–2.73 Å
Sr ×1 at 0.0000 0.0000 0.0972; neighbours 9 O at 2.57–2.73 Å
Sr ×2 at 0.0000 0.5000 0.6579; neighbours 4 O at 2.52 Å, 5 Cl at 2.93–3.33 Å
Sr ×1 at 0.5000 0.5000 0.3417; neighbours 4 O at 2.52 Å, 5 Cl at 2.96–3.40 Å
Sr ×1 at 0.0000 0.0000 0.3430; neighbours 4 O at 2.52 Å, 5 Cl at 2.95–3.34 Å
Ni ×1 at 0.0000 0.0000 0.7896; neighbours 5 O at 1.83–1.88 Å
Ni ×2 at 0.5000 0.0000 0.2074; neighbours 5 O at 1.92–1.94 Å
Ni ×1 at 0.5000 0.5000 0.7945; neighbours 5 O at 1.91–1.99 Å
Cl ×1 at 0.5000 0.5000 0.5795; neighbours 5 Sr at 2.93–3.40 Å
Cl ×1 at 0.0000 0.0000 0.5764; neighbours 5 Sr at 2.95–3.34 Å
Cl ×2 at 0.0000 0.5000 0.4252; neighbours 5 Sr at 2.95–3.33 Å
O ×1 at 0.5000 0.5000 0.9277; neighbours 1 Ni at 1.91 Å, 5 Sr at 2.40–2.73 Å
O ×1 at 0.0000 0.0000 0.9175; neighbours 1 Ni at 1.83 Å, 5 Sr at 2.57–2.72 Å
O ×2 at 0.0000 0.5000 0.0734; neighbours 1 Ni at 1.92 Å, 5 Sr at 2.43–2.73 Å
O ×4 at 0.2435 0.7565 0.7723; neighbours 2 Ni at 1.88–1.99 Å, 4 Sr at 2.52–2.68 Å
O ×4 at 0.2492 0.2492 0.2283; neighbours 2 Ni at 1.94 Å, 4 Sr at 2.52–2.70 Å
Volume 105.1 Å³ per formula unit, formation energy -16.60 eV per formula unit

Na30Zn16Nb8Si15S21O144
Space group P1 (No. 1), 234 atoms in the conventional cell
Cell: a = 8.710 Å, b = 15.296 Å, c = 22.178 Å, α = 90.22 °, β = 90.38 °, γ = 90.33 °
Na: neighbours 5 to 8 O at 2.16–3.05 Å
Nb: neighbours 6 O at 1.84–2.25 Å
Zn: neighbours 4 to 6 O at 1.88–2.34 Å
Si: neighbours 4 O at 1.56–1.70 Å
S: neighbours 4 O at 1.44–1.55 Å
O: neighbours 0 to 1 Si at 1.56–1.70 Å, 0 to 1 Zn at 1.88–2.34 Å, 0 to 3 Na at 2.16–3.05 Å, 0 to 1 Nb at 1.84–2.25 Å, 0 to 1 S at 1.44–1.55 Å
Volume 2954.6 Å³ per formula unit, formation energy -513.87 eV per formula unit

GdCuAl3
Space group I4mm (No. 107), 10 atoms in the conventional cell
Cell: a = 4.129 Å, c = 10.673 Å
Gd ×2 at 0.5000 0.5000 0.4982; neighbours 12 Al at 3.09–3.39 Å, 5 Cu at 3.21–4.00 Å, 4 Gd at 4.13 Å
Al ×2 at 0.5000 0.5000 0.0923; neighbours 1 Cu at 2.34 Å, 4 Al at 2.67 Å, 4 Gd at 3.09 Å
Al ×4 at 0.0000 0.5000 0.2504; neighbours 2 Cu at 2.44 Å, 6 Al at 2.67–2.92 Å, 4 Gd at 3.36–3.39 Å
Cu ×2 at 0.0000 0.0000 0.3726; neighbours 5 Al at 2.34–2.44 Å, 5 Gd at 3.21–4.00 Å
Volume 91.0 Å³ per formula unit, formation energy -2.39 eV per formula unit
Same arrangement of atoms: LaCuAl3, PrCuAl3, NdAuGa3

YbErRh2
Space group Fm-3m (No. 225), 16 atoms in the conventional cell
Cell: a = 6.693 Å
Yb ×4 at 0.0000 0.5000 0.0000; neighbours 8 Rh at 2.90 Å, 6 Er at 3.35 Å
Er ×4 at 0.0000 0.0000 0.0000; neighbours 8 Rh at 2.90 Å, 6 Yb at 3.35 Å
Rh ×8 at 0.2500 0.2500 0.7500; neighbours 4 Er at 2.90 Å, 4 Yb at 2.90 Å, 6 Rh at 3.35 Å
Volume 74.9 Å³ per formula unit, formation energy -3.08 eV per formula unit
Same arrangement of atoms: Pd2AgHg, Lu2OsAg, Fe2NiAl, Li2IrIn

ScC6O6F9
Space group Pbcm (No. 57), 88 atoms in the conventional cell
Cell: a = 8.241 Å, b = 9.055 Å, c = 14.553 Å
Sc ×4 at 0.0290 0.7393 0.7500; neighbours 6 O at 2.06–2.11 Å
C ×8 at 0.7599 0.5227 0.9714; neighbours 3 F at 1.32–1.34 Å, 1 C at 1.55 Å
C ×4 at 0.5480 0.9288 0.7500; neighbours 3 F at 1.33 Å, 1 C at 1.55 Å
C ×8 at 0.8585 0.4966 0.8825; neighbours 2 O at 1.24 Å, 1 C at 1.55 Å
C ×4 at 0.7281 0.9765 0.7500; neighbours 2 O at 1.24 Å, 1 C at 1.55 Å
O ×8 at 0.9255 0.6091 0.8509; neighbours 1 C at 1.25 Å, 1 Sc at 2.07 Å
O ×8 at 0.8604 0.3690 0.8513; neighbours 1 C at 1.24 Å, 1 Sc at 2.09 Å
O ×4 at 0.8266 0.8720 0.7500; neighbours 1 C at 1.25 Å, 1 Sc at 2.06 Å
O ×4 at 0.7581 0.1108 0.7500; neighbours 1 C at 1.24 Å, 1 Sc at 2.11 Å
F ×8 at 0.8498 0.5977 0.0321; neighbours 1 C at 1.34 Å
F ×8 at 0.7142 0.3979 0.0105; neighbours 1 C at 1.32 Å
F ×8 at 0.6292 0.6027 0.9522; neighbours 1 C at 1.33 Å
F ×8 at 0.5178 0.8479 0.8243; neighbours 1 C at 1.33 Å
F ×4 at 0.4474 0.0434 0.7500; neighbours 1 C at 1.33 Å
Volume 271.5 Å³ per formula unit, formation energy -40.53 eV per formula unit